# Lowest-energy products of mixtures of solids, 0 K (computed)

CrBr3 + 3 Na -> Cr + 3 NaBr   -7.02 ± 0.14 eV
ScN + Zr3N4: no products of lower energy found

* * *

Tm2Se3 + Lu -> LuSe + 2 TmSe   −24 ± 5 kcal/mol
Pr2O3 + Ru: no products of lower energy found
3 H2O + 2 Sm -> 3 H2 + Sm2O3   −203 ± 13 kcal/mol
RuF4 + 2 Sr -> Ru + 2 SrF2   −399 ± 3 kcal/mol
Ac2O3 + Mn: no products of lower energy found
LaI3 + IrI3: no products of lower energy found
2 SbBr3 + 5 Ni -> 3 NiBr2 + 2 NiSb   −59 ± 6 kcal/mol
LaCl3 + Er: no products of lower energy found